Relaxed crystal structures (computed, from a machine-learned potential, ±5 kJ/mol per atom)

LaSiAs3
Space group Pna2_1 (No. 33), 40 atoms in the conventional cell
Cell: a = 6.021 Å, b = 26.426 Å, c = 5.922 Å
La ×4 at 0.9816 0.0904 0.7464; neighbours 9 As at 3.07–3.34 Å, 1 Si at 3.96 Å, 4 La at 4.21–4.24 Å
La ×4 at 0.4790 0.0960 0.2459; neighbours 9 As at 3.05–3.30 Å, 2 Si at 3.86–3.90 Å, 4 La at 4.21–4.24 Å
Si ×4 at 0.0666 0.2062 0.3314; neighbours 4 As at 2.30–2.36 Å, 2 La at 3.86–3.96 Å
Si ×4 at 0.3899 0.2084 0.8294; neighbours 4 As at 2.31–2.36 Å, 1 La at 3.90 Å
As ×4 at 0.4853 0.1260 0.7430; neighbours 1 Si at 2.31 Å, 4 La at 3.05–3.17 Å
As ×4 at 0.9753 0.1238 0.2433; neighbours 1 Si at 2.30 Å, 4 La at 3.07–3.12 Å
As ×4 at 0.7057 0.0018 0.4639; neighbours 2 As at 2.53 Å, 4 La at 3.12–3.34 Å
As ×4 at 0.2922 0.9984 0.5353; neighbours 2 As at 2.53 Å, 4 La at 3.11–3.34 Å
As ×4 at 0.4389 0.2134 0.2245; neighbours 3 Si at 2.34–2.36 Å, 1 La at 3.11 Å
As ×4 at 0.0159 0.2102 0.7260; neighbours 3 Si at 2.33–2.36 Å, 1 La at 3.17 Å
Volume 117.8 Å³ per formula unit, formation energy -370 kJ/mol

Rb2H12TeO10
Space group P-1 (No. 2), 50 atoms in the conventional cell
Cell: a = 7.024 Å, b = 8.272 Å, c = 9.322 Å, α = 101.98 °, β = 98.20 °, γ = 94.73 °
Rb ×2 at 0.9407 0.1334 0.7075; neighbours 11 O at 2.84–3.71 Å
Rb ×2 at 0.5568 0.5388 0.2060; neighbours 10 O at 2.80–3.39 Å
Te ×2 at 0.1315 0.4281 0.3894; neighbours 6 O at 1.84–1.99 Å
H ×2 at 0.3899 0.1434 0.3024; neighbours 1 O at 0.98 Å
H ×2 at 0.4031 0.0490 0.6267; neighbours 1 O at 0.97 Å
H ×2 at 0.5016 0.0556 0.1818; neighbours 1 O at 0.97 Å
H ×2 at 0.2916 0.1367 0.9647; neighbours 1 O at 0.97 Å
H ×2 at 0.1913 0.8580 0.8257; neighbours 1 O at 0.98 Å
H ×2 at 0.7125 0.1563 0.0181; neighbours 1 O at 0.97 Å
H ×2 at 0.5870 0.3573 0.5023; neighbours 1 O at 0.99 Å
H ×2 at 0.9072 0.3845 0.0601; neighbours 1 O at 0.98 Å
H ×2 at 0.7823 0.7066 0.9455; neighbours 1 O at 0.98 Å
H ×2 at 0.8318 0.4328 0.9113; neighbours 1 O at 0.98 Å
H ×2 at 0.8619 0.2360 0.4116; neighbours 1 O at 0.98 Å
H ×2 at 0.6784 0.8324 0.4738; neighbours 1 O at 0.98 Å
O ×2 at 0.8831 0.5759 0.8103; neighbours 1 Te at 1.84 Å, 2 Rb at 3.13–3.66 Å
O ×2 at 0.7146 0.9118 0.4155; neighbours 2 H at 0.97 Å, 3 Rb at 2.84–3.30 Å
O ×2 at 0.7962 0.3627 0.9787; neighbours 2 H at 0.98 Å, 3 Rb at 3.08–3.17 Å
O ×2 at 0.3516 0.3238 0.4191; neighbours 1 Te at 1.85 Å, 2 Rb at 3.32–3.39 Å
O ×2 at 0.7167 0.7455 0.0299; neighbours 2 H at 0.97 Å, 3 Rb at 2.87–3.16 Å
O ×2 at 0.0959 0.4485 0.5996; neighbours 2 Te at 1.97–1.99 Å, 2 Rb at 2.80–3.15 Å
O ×2 at 0.7092 0.0868 0.0898; neighbours 2 H at 0.97 Å, 1 Rb at 3.71 Å
O ×2 at 0.9590 0.2180 0.3462; neighbours 1 H at 0.98 Å, 1 Te at 1.97 Å, 2 Rb at 3.00–3.60 Å
O ×2 at 0.4168 0.0335 0.2511; neighbours 2 H at 0.97 Å, 1 Rb at 2.88 Å
O ×2 at 0.2812 0.6494 0.4472; neighbours 1 H at 0.99 Å, 1 Te at 1.96 Å, 2 Rb at 2.94–3.21 Å
Volume 260.5 Å³ per formula unit, formation energy -3089 kJ/mol

Er3Co4Ge13
Space group Pm-3n (No. 223), 40 atoms in the conventional cell
Cell: a = 8.669 Å
Er ×6 at 0.5000 0.0000 0.2500; neighbours 12 Ge at 3.05 Å, 4 Co at 3.06 Å, 2 Er at 4.33 Å
Co ×8 at 0.2500 0.7500 0.2500; neighbours 6 Ge at 2.37 Å, 3 Er at 3.06 Å
Ge ×2 at 0.0000 0.0000 0.0000
Ge ×24 at 0.3050 0.8476 0.0000; neighbours 2 Co at 2.37 Å, 1 Ge at 2.64 Å, 3 Er at 3.05 Å
Volume 325.7 Å³ per formula unit, formation energy -832 kJ/mol
Same arrangement of atoms: Nd3Ru4Ge13, Lu3Os4Ge13, Dy3Ir4Ge13, Tm3Ir4Ge13

KMg6Nb
Space group P4/mmm (No. 123), 8 atoms in the conventional cell
Cell: a = 6.557 Å, c = 4.535 Å
K ×1 at 0.0000 0.0000 0.5000; neighbours 12 Mg at 3.28–3.45 Å, 2 K at 4.53 Å
Mg ×2 at 0.5000 0.0000 0.5000; neighbours 8 Mg at 3.26 Å, 2 Nb at 3.28 Å, 2 K at 3.28 Å
Mg ×4 at 0.2808 0.2808 0.0000; neighbours 6 Mg at 2.87–3.26 Å, 2 Nb at 3.04 Å, 2 K at 3.45 Å
Nb ×1 at 0.5000 0.5000 0.5000; neighbours 12 Mg at 3.04–3.28 Å
Volume 195.0 Å³ per formula unit, formation energy 231 kJ/mol
Same arrangement of atoms: BaMg6Nb, SrMg6Mo, SrMg6Zr